# Crystal structures (calculated, ±0.05 eV/atom)

PdGa5
Space group I4/mcm (No. 140), 24 atoms in the conventional cell
Cell: a = 6.368 Å, c = 9.970 Å
Ga ×4 at 0.0000 0.0000 0.5000; neighbours 2 Pd at 2.49 Å, 8 Ga at 2.81 Å
Ga ×16 at 0.6460 0.1460 0.1393; neighbours 7 Ga at 2.63–2.90 Å, 2 Pd at 2.68 Å
Pd ×4 at 0.5000 0.5000 0.2500; neighbours 10 Ga at 2.49–2.68 Å
Volume 101.1 Å³ per formula unit, formation energy -0.288 eV/atom

Mg14CSb
Space group P1 (No. 1), 16 atoms in the conventional cell
Cell: a = 6.152 Å, b = 6.403 Å, c = 9.531 Å, α = 81.08 °, β = 84.88 °, γ = 74.42 °
Mg ×1 at 0.0615 0.2047 0.0255; neighbours 11 Mg at 3.07–3.46 Å
Mg ×1 at 0.6266 0.5813 0.9551; neighbours 11 Mg at 3.04–3.27 Å
Mg ×1 at 0.1239 0.5691 0.4587; neighbours 1 C at 2.18 Å, 9 Mg at 3.02–3.31 Å, 2 Sb at 3.11–3.25 Å
Mg ×1 at 0.0844 0.7010 0.9977; neighbours 11 Mg at 3.13–3.24 Å
Mg ×1 at 0.5590 0.2082 0.4997; neighbours 1 C at 2.20 Å, 9 Mg at 3.04–3.30 Å, 2 Sb at 3.10–3.32 Å
Mg ×1 at 0.6286 0.0707 0.9549; neighbours 12 Mg at 3.04–3.39 Å
Mg ×1 at 0.3775 0.8170 0.2130; neighbours 1 Sb at 3.02 Å, 10 Mg at 3.13–3.29 Å
Mg ×1 at 0.3237 0.9496 0.7382; neighbours 1 C at 2.19 Å, 11 Mg at 3.03–3.46 Å, 1 Sb at 3.19 Å
Mg ×1 at 0.1133 0.0895 0.4513; neighbours 1 C at 2.19 Å, 10 Mg at 3.03–3.31 Å, 1 Sb at 3.41 Å
Mg ×1 at 0.8807 0.3190 0.7034; neighbours 1 C at 2.17 Å, 11 Mg at 3.06–3.31 Å, 1 Sb at 3.06 Å
Mg ×1 at 0.4005 0.3275 0.1941; neighbours 10 Mg at 3.04–3.31 Å
Mg ×1 at 0.3223 0.4464 0.7477; neighbours 1 C at 2.18 Å, 11 Mg at 3.02–3.36 Å, 1 Sb at 3.24 Å
Mg ×1 at 0.8255 0.9359 0.2614; neighbours 1 Sb at 3.01 Å, 9 Mg at 3.06–3.28 Å
Mg ×1 at 0.8559 0.8341 0.7025; neighbours 1 Sb at 3.06 Å, 11 Mg at 3.07–3.26 Å
Sb ×1 at 0.5988 0.6819 0.4944; neighbours 11 Mg at 3.01–3.41 Å
C ×1 at 0.2178 0.2639 0.6023; neighbours 6 Mg at 2.17–2.20 Å
Volume 356.8 Å³ per formula unit, formation energy 0.046 eV/atom

PbSb
Space group Fm-3m (No. 225), 8 atoms in the conventional cell
Cell: a = 6.225 Å
Sb ×4 at 0.0000 0.5000 0.0000; neighbours 6 Pb at 3.11 Å
Pb ×4 at 0.0000 0.0000 0.0000; neighbours 6 Sb at 3.11 Å
Volume 60.3 Å³ per formula unit, formation energy 0.105 eV/atom

As4S5
Space group P2_1/m (No. 11), 18 atoms in the conventional cell
Cell: a = 7.119 Å, b = 8.079 Å, c = 7.891 Å, β = 101.46 °
As ×4 at 0.2434 0.9904 0.8941; neighbours 3 S at 2.24–2.27 Å
As ×2 at 0.0435 0.2500 0.4584; neighbours 2 S at 2.26 Å, 1 As at 2.51 Å
As ×2 at 0.6968 0.2500 0.4830; neighbours 2 S at 2.25 Å, 1 As at 2.51 Å
S ×2 at 0.7112 0.2500 0.9550; neighbours 2 As at 2.27 Å
S ×4 at 0.9500 0.9633 0.7261; neighbours 2 As at 2.25 Å
S ×4 at 0.4142 0.9673 0.6852; neighbours 2 As at 2.24 Å
Volume 222.4 Å³ per formula unit, formation energy -0.167 eV/atom

Rb2TeCl6
Space group Fm-3m (No. 225), 36 atoms in the conventional cell
Cell: a = 10.092 Å
Rb ×8 at 0.7500 0.2500 0.7500; neighbours 12 Cl at 3.57 Å
Te ×4 at 0.0000 0.0000 0.5000; neighbours 6 Cl at 2.52 Å
Cl ×24 at 0.0000 0.0000 0.2500; neighbours 1 Te at 2.52 Å, 4 Rb at 3.57 Å
Volume 257.0 Å³ per formula unit, formation energy -1.451 eV/atom

CaFe2P2O8
Space group C2/c (No. 15), 104 atoms in the conventional cell
Cell: a = 16.572 Å, b = 5.031 Å, c = 17.175 Å, β = 118.19 °
Ca ×8 at 0.3388 0.8394 0.8522; neighbours 8 O at 2.28–3.06 Å
Fe ×8 at 0.0913 0.2950 0.9586; neighbours 5 O at 1.97–2.18 Å
Fe ×4 at 0.7500 0.2500 0.0000; neighbours 6 O at 2.04–2.43 Å
Fe ×4 at 0.0000 0.6006 0.2500; neighbours 4 O at 2.00–2.04 Å
P ×8 at 0.2165 0.2762 0.8690; neighbours 4 O at 1.51–1.55 Å
P ×8 at 0.0161 0.7933 0.6098; neighbours 4 O at 1.53 Å
O ×8 at 0.7476 0.4397 0.1036; neighbours 1 P at 1.53 Å, 1 Fe at 2.04 Å, 1 Ca at 2.37 Å
O ×8 at 0.4290 0.2031 0.9370; neighbours 1 P at 1.54 Å, 1 Fe at 1.97 Å, 1 Ca at 2.38 Å
O ×8 at 0.9138 0.7272 0.5515; neighbours 1 P at 1.54 Å, 2 Fe at 2.18–2.43 Å, 1 Ca at 3.06 Å
O ×8 at 0.7250 0.9135 0.0536; neighbours 1 P at 1.55 Å, 2 Fe at 2.06–2.12 Å, 1 Ca at 2.63 Å
O ×8 at 0.0574 0.6364 0.6964; neighbours 1 P at 1.53 Å, 1 Fe at 2.00 Å, 1 Ca at 2.69 Å
O ×8 at 0.0284 0.9041 0.1248; neighbours 1 P at 1.54 Å, 1 Fe at 2.08 Å, 1 Ca at 2.38 Å
O ×8 at 0.8831 0.7395 0.1464; neighbours 1 P at 1.55 Å, 2 Fe at 2.04 Å
O ×8 at 0.7250 0.3144 0.2893; neighbours 1 P at 1.51 Å, 2 Ca at 2.28–2.41 Å
Volume 157.8 Å³ per formula unit, formation energy -2.522 eV/atom


# Crystal structures (±5 kJ/mol per atom)

### Li3V3P8O29
Space group P1 (No. 1), 86 atoms in the conventional cell
Cell: a = 9.469 Å, b = 9.537 Å, c = 14.129 Å, α = 87.36 °, β = 88.02 °, γ = 60.91 °
Li: neighbours 3 to 4 O at 1.81–2.34 Å
V: neighbours 6 O at 1.73–2.00 Å
P: neighbours 4 O at 1.45–1.66 Å
O: neighbours 1 to 2 P at 1.45–1.66 Å, 0 to 2 Li at 1.81–2.34 Å, 0 to 1 V at 1.73–2.00 Å
Volume 556.9 Å³ per formula unit, formation energy -9766 kJ/mol

### Er5In3
Space group P6_3/mcm (No. 193), 16 atoms in the conventional cell
Cell: a = 8.914 Å, c = 6.412 Å
Er ×4 at 0.3333 0.6667 0.5000; neighbours 6 In at 3.16 Å, 8 Er at 3.21–3.82 Å
Er ×6 at 0.7616 0.0000 0.2500; neighbours 5 In at 3.11–3.52 Å, 10 Er at 3.68–3.85 Å
In ×6 at 0.4004 0.0000 0.2500; neighbours 9 Er at 3.11–3.52 Å
Volume 220.6 Å³ per formula unit, formation energy -376 kJ/mol

### Y2Si4CN6
Space group P2_1/c (No. 14), 52 atoms in the conventional cell
Cell: a = 5.910 Å, b = 9.876 Å, c = 11.846 Å, β = 119.62 °
Y ×4 at 0.8422 0.4133 0.5804; neighbours 6 N at 2.33–2.58 Å
Y ×4 at 0.1701 0.5661 0.9043; neighbours 7 N at 2.33–3.26 Å
Si ×4 at 0.8231 0.2278 0.8412; neighbours 3 N at 1.73–1.76 Å, 1 C at 1.89 Å
Si ×4 at 0.2993 0.2063 0.8239; neighbours 3 N at 1.72–1.75 Å, 1 C at 1.89 Å
Si ×4 at 0.3358 0.2120 0.5795; neighbours 3 N at 1.72–1.75 Å, 1 C at 1.90 Å
Si ×4 at 0.4959 0.4794 0.7500; neighbours 3 N at 1.73 Å, 1 C at 1.86 Å
C ×4 at 0.4769 0.2913 0.7471; neighbours 4 Si at 1.86–1.90 Å
N ×4 at 0.7985 0.0534 0.8626; neighbours 2 Si at 1.75 Å, 3 Y at 2.34–3.26 Å
N ×4 at 0.9818 0.2631 0.7545; neighbours 2 Si at 1.73 Å, 2 Y at 2.34–2.54 Å
N ×4 at 0.9959 0.2898 0.9990; neighbours 2 Si at 1.74 Å, 2 Y at 2.33–2.58 Å
N ×4 at 0.2593 0.0360 0.7785; neighbours 2 Si at 1.73 Å, 2 Y at 2.37–2.41 Å
N ×4 at 0.4394 0.0436 0.6010; neighbours 2 Si at 1.73–1.75 Å, 2 Y at 2.34 Å
N ×4 at 0.4613 0.2854 0.4905; neighbours 2 Si at 1.72 Å, 2 Y at 2.33–2.88 Å
Volume 150.3 Å³ per formula unit, formation energy -1730 kJ/mol

### SrAg2Si2
Space group I4/mmm (No. 139), 10 atoms in the conventional cell
Cell: a = 4.356 Å, c = 10.448 Å
Sr ×2 at 0.5000 0.5000 0.5000; neighbours 8 Si at 3.29 Å, 8 Ag at 3.40 Å, 4 Sr at 4.36 Å
Si ×4 at 0.5000 0.5000 0.1113; neighbours 1 Si at 2.33 Å, 4 Ag at 2.62 Å, 4 Sr at 3.29 Å
Ag ×4 at 0.0000 0.5000 0.2500; neighbours 4 Si at 2.62 Å, 4 Ag at 3.08 Å, 4 Sr at 3.40 Å
Volume 99.1 Å³ per formula unit, formation energy -124 kJ/mol

### K2AgBiBr6
Space group Fm-3m (No. 225), 40 atoms in the conventional cell
Cell: a = 11.125 Å
K ×8 at 0.2500 0.2500 0.7500; neighbours 12 Br at 3.93 Å
Ag ×4 at 0.5000 0.5000 0.5000; neighbours 6 Br at 2.75 Å
Bi ×4 at 0.5000 0.5000 0.0000; neighbours 6 Br at 2.81 Å
Br ×24 at 0.2528 0.0000 0.0000; neighbours 1 Ag at 2.75 Å, 1 Bi at 2.81 Å, 4 K at 3.93 Å
Volume 344.2 Å³ per formula unit, formation energy -1083 kJ/mol

### KLi3Ca7Ti2Si12O36F2
Space group C2/c (No. 15), 252 atoms in the conventional cell
Cell: a = 16.886 Å, b = 9.716 Å, c = 20.763 Å, β = 112.59 °
K ×4 at 0.0000 0.9287 0.7500; neighbours 12 O at 3.06–3.18 Å
Li ×8 at 0.7459 0.1819 0.7483; neighbours 4 O at 1.89–1.91 Å
Li ×4 at 0.0000 0.4163 0.7500; neighbours 4 O at 1.90 Å
Ca ×8 at 0.4271 0.8624 0.5000; neighbours 6 O at 2.37–2.43 Å
Ca ×8 at 0.3546 0.2166 0.4931; neighbours 1 F at 2.27 Å, 6 O at 2.38–3.14 Å
Ca ×8 at 0.7794 0.9271 0.9863; neighbours 1 F at 2.30 Å, 5 O at 2.38–2.44 Å
Ca ×4 at 0.5000 0.5000 0.5000; neighbours 2 F at 2.27 Å, 6 O at 2.43–2.85 Å
Ti ×8 at 0.1655 0.5706 0.2482; neighbours 6 O at 1.92–1.95 Å
Si ×8 at 0.1139 0.2345 0.8600; neighbours 4 O at 1.60–1.63 Å
Si ×8 at 0.0690 0.1768 0.6401; neighbours 4 O at 1.60–1.64 Å
Si ×8 at 0.6309 0.3640 0.6405; neighbours 4 O at 1.59–1.63 Å
Si ×8 at 0.2618 0.5078 0.1382; neighbours 4 O at 1.60–1.62 Å
Si ×8 at 0.1737 0.3151 0.3586; neighbours 4 O at 1.60–1.62 Å
Si ×8 at 0.0089 0.6198 0.6400; neighbours 4 O at 1.60–1.63 Å
O ×8 at 0.0736 0.7506 0.6604; neighbours 2 Si at 1.62 Å, 1 K at 3.13 Å
O ×8 at 0.8521 0.2600 0.8055; neighbours 1 Si at 1.60 Å, 1 Li at 1.89 Å, 1 Ti at 1.95 Å
O ×8 at 0.1581 0.0981 0.8435; neighbours 2 Si at 1.62 Å, 1 K at 3.10 Å
O ×8 at 0.7001 0.0007 0.5566; neighbours 1 Si at 1.62 Å, 3 Ca at 2.38–2.43 Å
O ×8 at 0.6207 0.3476 0.5607; neighbours 1 Si at 1.61 Å, 3 Ca at 2.37–2.44 Å
O ×8 at 0.1598 0.2747 0.9415; neighbours 1 Si at 1.61 Å, 3 Ca at 2.39–2.44 Å
O ×8 at 0.2127 0.4757 0.1889; neighbours 1 Si at 1.60 Å, 1 Li at 1.91 Å, 1 Ti at 1.94 Å
O ×8 at 0.4535 0.2819 0.4401; neighbours 1 Si at 1.61 Å, 3 Ca at 2.38–2.43 Å
O ×8 at 0.9487 0.5064 0.3088; neighbours 1 Si at 1.60 Å, 1 Li at 1.90 Å, 1 Ti at 1.94 Å
O ×8 at 0.0723 0.3212 0.3442; neighbours 2 Si at 1.62 Å, 1 K at 3.06 Å, 1 Ca at 3.14 Å
O ×8 at 0.1129 0.3576 0.8087; neighbours 1 Si at 1.60 Å, 1 Li at 1.91 Å, 1 Ti at 1.92 Å
O ×8 at 0.5888 0.5114 0.6475; neighbours 2 Si at 1.63 Å, 1 Ca at 2.85 Å, 1 K at 3.14 Å
O ×8 at 0.0214 0.4194 0.4417; neighbours 1 Si at 1.62 Å, 3 Ca at 2.40–2.43 Å
O ×8 at 0.1962 0.4075 0.3043; neighbours 1 Si at 1.60 Å, 1 Li at 1.89 Å, 1 Ti at 1.92 Å
O ×8 at 0.2267 0.1533 0.1958; neighbours 1 Si at 1.59 Å, 1 Li at 1.89 Å, 1 Ti at 1.92 Å
O ×8 at 0.1920 0.1571 0.3431; neighbours 2 Si at 1.62 Å, 1 K at 3.18 Å
O ×8 at 0.2286 0.3522 0.4390; neighbours 1 Si at 1.61 Å, 3 Ca at 2.38–2.43 Å
O ×8 at 0.0142 0.8092 0.3394; neighbours 2 Si at 1.62 Å, 1 K at 3.11 Å
F ×8 at 0.8960 0.0689 0.0371; neighbours 3 Ca at 2.27–2.30 Å
Volume 786.3 Å³ per formula unit, formation energy -20089 kJ/mol